Relaxed crystal structures (computed, from a machine-learned potential, ±0.03 eV per atom)

W2O5
Space group P-1 (No. 2), 14 atoms in the conventional cell
Cell: a = 5.276 Å, b = 5.313 Å, c = 7.357 Å, α = 85.73 °, β = 85.61 °, γ = 88.94 °
W ×2; neighbours 6 O at 1.79–2.19 Å
W ×2; neighbours 4 O at 1.74–2.06 Å, 1 W at 2.68 Å
O ×2; neighbours 2 W at 1.79–2.04 Å
O ×2; neighbours 2 W at 1.82–2.01 Å
O ×2; neighbours 2 W at 1.74–2.19 Å
O ×2; neighbours 2 W at 1.79–2.06 Å
O ×1; neighbours 2 W at 1.86 Å
O ×1; neighbours 2 W at 1.88 Å
Volume 102.5 Å³ per formula unit, formation energy -13.34 eV per formula unit

WO2
Space group P2_1/c (No. 14), 12 atoms in the conventional cell
Cell: a = 5.550 Å, b = 4.882 Å, c = 5.656 Å, β = 120.49 °
W ×4; neighbours 6 O at 1.96–2.08 Å, 1 W at 2.47 Å
O ×4; neighbours 3 W at 2.00–2.08 Å
O ×4; neighbours 3 W at 1.96–2.00 Å
Volume 33.0 Å³ per formula unit, formation energy -6.11 eV per formula unit

WO2
Space group Cm (No. 8), 24 atoms in the conventional cell
Cell: a = 9.939 Å, b = 5.782 Å, c = 5.810 Å, β = 122.35 °
W ×4; neighbours 6 O at 2.01–2.13 Å, 2 W at 2.55–2.58 Å
W ×2; neighbours 6 O at 1.92–2.07 Å, 1 W at 2.61 Å
W ×2; neighbours 6 O at 2.05–2.08 Å, 3 W at 2.58–2.61 Å
O ×4; neighbours 3 W at 2.02–2.08 Å
O ×4; neighbours 3 W at 1.97–2.08 Å
O ×2; neighbours 3 W at 2.01–2.08 Å
O ×2; neighbours 3 W at 2.00–2.05 Å
O ×2; neighbours 3 W at 2.05–2.08 Å
O ×2; neighbours 3 W at 1.92–2.13 Å
Volume 35.3 Å³ per formula unit, formation energy -5.28 eV per formula unit

WO2
Space group P-1 (No. 2), 12 atoms in the conventional cell
Cell: a = 2.956 Å, b = 7.107 Å, c = 7.163 Å, α = 88.74 °, β = 79.61 °, γ = 80.80 °
W ×2; neighbours 6 O at 1.98–2.07 Å, 2 W at 2.49–2.81 Å
W ×2; neighbours 6 O at 1.98–2.07 Å, 2 W at 2.49–2.81 Å
O ×2; neighbours 3 W at 1.98–2.07 Å
O ×2; neighbours 3 W at 1.98–2.07 Å
O ×2; neighbours 3 W at 2.02–2.05 Å
O ×2; neighbours 3 W at 2.02–2.05 Å
Volume 36.5 Å³ per formula unit, formation energy -5.49 eV per formula unit

WO3
Space group P1 (No. 1), 28 atoms in the conventional cell
Cell: a = 7.305 Å, b = 7.677 Å, c = 7.857 Å, α = 100.19 °, β = 90.50 °, γ = 90.18 °
W ×1; neighbours 6 O at 1.77–2.12 Å
W ×1; neighbours 6 O at 1.74–2.49 Å
W ×1; neighbours 5 O at 1.69–1.98 Å
W ×1; neighbours 6 O at 1.78–2.12 Å
W ×1; neighbours 6 O at 1.77–2.09 Å
W ×1; neighbours 6 O at 1.73–2.31 Å
W ×1; neighbours 6 O at 1.77–2.11 Å
O ×1; neighbours 2 W at 1.82–2.02 Å
O ×1; neighbours 2 W at 1.80–2.01 Å
O ×1; neighbours 2 W at 1.82–2.03 Å
O ×1; neighbours 2 W at 1.82–2.01 Å
O ×1; neighbours 2 W at 1.77–2.12 Å
O ×1; neighbours 2 W at 1.73–2.49 Å
O ×1; neighbours 1 W at 1.69 Å
O ×1; neighbours 2 W at 1.77–2.11 Å
O ×1; neighbours 2 W at 1.80–2.04 Å
O ×1; neighbours 2 W at 1.81–1.98 Å
O ×1; neighbours 2 W at 1.81–1.98 Å
O ×1; neighbours 2 W at 1.83–1.97 Å
O ×1; neighbours 2 W at 1.83–1.97 Å
O ×1; neighbours 2 W at 1.79–2.05 Å
O ×1; neighbours 2 W at 1.78–2.09 Å
O ×1; neighbours 2 W at 1.77–2.12 Å
O ×1; neighbours 2 W at 1.74–2.31 Å
O ×1; neighbours 2 W at 1.83–2.00 Å
O ×1; neighbours 2 W at 1.83–1.99 Å
O ×1; neighbours 2 W at 1.78–2.04 Å
O ×1; neighbours 2 W at 1.79–2.05 Å
Volume 62.0 Å³ per formula unit, formation energy -8.54 eV per formula unit

W9O13
Space group P1 (No. 1), 22 atoms in the conventional cell
Cell: a = 2.758 Å, b = 5.838 Å, c = 18.800 Å, α = 96.53 °, β = 92.11 °, γ = 103.19 °
W ×1; neighbours 6 O at 2.00–2.11 Å, 3 W at 2.76–2.78 Å
W ×1; neighbours 4 O at 2.04–2.33 Å, 4 W at 2.44–2.76 Å
W ×1; neighbours 4 O at 2.05–2.33 Å, 4 W at 2.44–2.76 Å
W ×1; neighbours 4 O at 1.97–2.81 Å, 4 W at 2.49–2.78 Å
W ×1; neighbours 5 O at 2.00–2.77 Å, 3 W at 2.43–2.76 Å
W ×1; neighbours 6 O at 1.79–2.48 Å, 2 W at 2.76 Å
W ×1; neighbours 6 O at 1.79–2.70 Å, 2 W at 2.76 Å
W ×1; neighbours 4 O at 1.95–2.20 Å, 3 W at 2.49–2.76 Å
W ×1; neighbours 5 O at 1.95–2.80 Å, 3 W at 2.43–2.76 Å
O ×1; neighbours 6 W at 2.14–2.70 Å
O ×1; neighbours 2 W at 1.79–1.95 Å
O ×1; neighbours 2 W at 1.79–1.95 Å
O ×1; neighbours 3 W at 1.99–2.05 Å
O ×1; neighbours 3 W at 1.99–2.04 Å
O ×1; neighbours 3 W at 1.99–2.04 Å
O ×1; neighbours 3 W at 1.99–2.05 Å
O ×1; neighbours 3 W at 2.00–2.20 Å
O ×1; neighbours 4 W at 2.04–2.80 Å
O ×1; neighbours 4 W at 2.00–2.81 Å
O ×1; neighbours 4 W at 2.07–2.22 Å
O ×1; neighbours 4 W at 2.00–2.77 Å
O ×1; neighbours 3 W at 1.97–2.07 Å
Volume 292.2 Å³ per formula unit, formation energy -29.74 eV per formula unit

W17O47
Space group P1 (No. 1), 64 atoms in the conventional cell
Cell: a = 3.765 Å, b = 12.241 Å, c = 18.695 Å, α = 90.22 °, β = 90.81 °, γ = 90.96 °
W: neighbours 5 to 7 O at 1.68–2.77 Å, 0 to 2 W at 2.53–2.84 Å
O: neighbours 0 to 3 W at 1.68–2.77 Å, 0 to 1 O at 1.20–1.27 Å
Volume 861.3 Å³ per formula unit, formation energy -119.10 eV per formula unit

WO5
Space group Pc (No. 7), 12 atoms in the conventional cell
Cell: a = 6.673 Å, b = 3.851 Å, c = 7.653 Å, β = 91.01 °
W ×2; neighbours 6 O at 1.77–2.12 Å
O ×2; neighbours 2 W at 1.78–2.09 Å
O ×2
O ×2; neighbours 2 W at 1.77–2.12 Å
O ×2; neighbours 1 W at 1.90 Å
O ×2; neighbours 1 W at 1.89 Å
Volume 98.3 Å³ per formula unit, formation energy -2.61 eV per formula unit